## Crystal structure (computed, from a machine-learned potential, ±0.007 eV/atom)

Pr
Space group P6_3/mmc (No. 194), 4 atoms in the conventional cell
Cell: a = 3.624 Å, c = 11.751 Å
Pr ×2; neighbours 12 Pr at 3.61–3.62 Å
Pr ×2; neighbours 12 Pr at 3.61–3.62 Å
Volume 33.4 Å³ per formula unit, formation energy 0.000 eV/atom